# Crystal structure (computed, ±0.7 kcal/mol per atom)

Ba2MgYNbO6
Space group R3m (No. 160), 33 atoms in the conventional cell
Cell: a = 5.846 Å, c = 17.587 Å
Ba ×3 at 0.6667 0.3333 0.1107
Ba ×3 at 0.0000 0.0000 0.1987
Y ×3 at 0.6667 0.3333 0.3288
Mg ×3 at 0.3333 0.6667 0.0343
Nb ×3 at 0.3333 0.6667 0.1854
O ×9 at 0.0048 0.5024 0.2418
O ×9 at 0.1748 0.8252 0.0972
Volume 173.5 Å³ per formula unit, formation energy -708 kcal/mol
Same arrangement of atoms: Ba2MgDyNbO6, Ba2MgTmNbO6, Ba2MgSmNbO6, Ba2MgLuNbO6